Crystal structures (calculated, from a machine-learned potential, ±0.05 eV per atom)

Sr2Cu3Pb2YO8
Space group Pmc2_1 (No. 26), 32 atoms in the conventional cell
Cell: a = 15.732 Å, b = 5.399 Å, c = 5.356 Å
Sr ×4 at 0.7813 0.2489 0.9952
Y ×2 at 0.0000 0.2503 0.9962
Cu ×4 at 0.8960 0.2504 0.4961
Cu ×2 at 0.5000 0.2074 0.9760
Pb ×4 at 0.3849 0.2454 0.5084
O ×4 at 0.9090 0.5001 0.2462
O ×4 at 0.7506 0.2590 0.4961
O ×4 at 0.3817 0.8185 0.4576
O ×4 at 0.9081 0.0000 0.2461
Volume 227.5 Å³ per formula unit, formation energy -31.44 eV per formula unit

ZrTi2
Space group Fd-3m (No. 227), 24 atoms in the conventional cell, origin choice 2
Cell: a = 7.806 Å
Zr ×8 at 0.6250 0.1250 0.1250
Ti ×16 at 0.7500 0.2500 0.5000
Volume 59.4 Å³ per formula unit, formation energy 0.71 eV per formula unit

Mo3Al8
Space group C2/m (No. 12), 22 atoms in the conventional cell
Cell: a = 9.181 Å, b = 3.625 Å, c = 10.016 Å, β = 100.69 °
Al ×4 at 0.7722 0.5000 0.4098
Al ×4 at 0.9608 0.5000 0.6794
Al ×4 at 0.6867 0.5000 0.7782
Al ×4 at 0.8682 0.5000 0.0415
Mo ×2 at 0.5000 0.5000 0.5000
Mo ×4 at 0.5944 0.5000 0.1600
Volume 163.8 Å³ per formula unit, formation energy -3.73 eV per formula unit

MnIn2Te4
Space group Pnma (No. 62), 28 atoms in the conventional cell
Cell: a = 28.249 Å, b = 4.369 Å, c = 7.111 Å
Mn ×4 at 0.1935 0.2500 0.8630
In ×4 at 0.6521 0.7500 0.0274
In ×4 at 0.4507 0.2500 0.5771
Te ×4 at 0.6053 0.2500 0.8679
Te ×4 at 0.5046 0.2500 0.2405
Te ×4 at 0.1467 0.7500 0.0827
Te ×4 at 0.7628 0.2500 0.3374
Volume 219.4 Å³ per formula unit, formation energy -3.25 eV per formula unit